## Crystal structures (calculated, from a machine-learned potential, ±3 kJ/mol per atom)

### Na2Mg2S3O12
Space group C2/c (No. 15), 76 atoms in the conventional cell
Cell: a = 15.025 Å, b = 8.613 Å, c = 8.737 Å, β = 124.17 °
Na ×4 at 0.0000 0.6031 0.2500; neighbours 8 O at 2.39–2.68 Å
Na ×4 at 0.2500 0.2500 0.0000; neighbours 6 O at 2.39–2.49 Å
Mg ×8 at 0.1021 0.2427 0.5546; neighbours 6 O at 1.98–2.12 Å
S ×8 at 0.1449 0.3936 0.2368; neighbours 4 O at 1.46–1.48 Å
S ×4 at 0.0000 0.9505 0.2500; neighbours 4 O at 1.45–1.48 Å
O ×8 at 0.1299 0.3551 0.3839; neighbours 1 S at 1.46 Å, 1 Mg at 2.01 Å, 1 Na at 2.68 Å
O ×8 at 0.0561 0.0442 0.4166; neighbours 1 S at 1.45 Å, 1 Mg at 1.98 Å
O ×8 at 0.9494 0.3423 0.4429; neighbours 1 S at 1.47 Å, 1 Mg at 2.11 Å, 1 Na at 2.39 Å
O ×8 at 0.7595 0.6781 0.7365; neighbours 1 S at 1.46 Å, 1 Mg at 2.05 Å, 1 Na at 2.46 Å
O ×8 at 0.0798 0.1527 0.7521; neighbours 1 S at 1.48 Å, 1 Mg at 2.08 Å, 2 Na at 2.39–2.42 Å
O ×8 at 0.1532 0.4353 0.7372; neighbours 1 S at 1.48 Å, 1 Mg at 2.12 Å, 2 Na at 2.39–2.49 Å
Volume 233.9 Å³ per formula unit, formation energy -4026 kJ/mol

### Na2MgS2O12
Space group P2_1/c (No. 14), 34 atoms in the conventional cell
Cell: a = 4.773 Å, b = 8.436 Å, c = 11.013 Å, β = 92.54 °
Na ×4 at 0.8017 0.0521 0.1482; neighbours 7 O at 2.30–2.69 Å
Mg ×2 at 0.5000 0.0000 0.5000; neighbours 6 O at 2.03–2.16 Å
S ×4 at 0.9086 0.2074 0.4493; neighbours 4 O at 1.46–1.49 Å
O ×4 at 0.7603 0.0980 0.3625; neighbours 1 S at 1.49 Å, 1 Mg at 2.16 Å, 1 Na at 2.41 Å
O ×4 at 0.8717 0.3732 0.4139; neighbours 1 S at 1.46 Å, 2 Na at 2.30–2.69 Å
O ×4 at 0.7750 0.1804 0.5673; neighbours 1 S at 1.49 Å, 1 Mg at 2.12 Å, 1 Na at 2.43 Å
O ×4 at 0.2087 0.1701 0.4597; neighbours 1 S at 1.47 Å, 1 Mg at 2.03 Å
O ×4 at 0.6601 0.7977 0.2703; neighbours 1 O at 1.20 Å, 1 Na at 2.64 Å
O ×4 at 0.7014 0.6639 0.3033; neighbours 1 O at 1.20 Å, 2 Na at 2.59–2.66 Å
Volume 221.5 Å³ per formula unit, formation energy -2604 kJ/mol

### Na10Mg4Sc4Si3S9O48
Space group P1 (No. 1), 234 atoms in the conventional cell
Cell: a = 8.803 Å, b = 15.279 Å, c = 21.976 Å, α = 89.92 °, β = 89.52 °, γ = 89.53 °
Na: neighbours 5 to 8 O at 2.21–3.05 Å
Mg: neighbours 6 O at 1.91–2.34 Å
Sc: neighbours 6 to 7 O at 1.88–2.47 Å
Si: neighbours 4 O at 1.58–1.68 Å
S: neighbours 4 O at 1.44–1.50 Å
O: neighbours 0 to 1 S at 1.44–1.50 Å, 0 to 1 Mg at 1.91–2.34 Å, 0 to 3 Na at 2.21–3.05 Å, 0 to 1 Si at 1.58–1.68 Å, 0 to 1 Sc at 1.88–2.47 Å
Volume 985.2 Å³ per formula unit, formation energy -18386 kJ/mol

### Na14Mg4Sc4Si5S7O48
Space group P1 (No. 1), 246 atoms in the conventional cell
Cell: a = 8.946 Å, b = 15.573 Å, c = 21.650 Å, α = 89.11 °, β = 89.92 °, γ = 89.94 °
Na: neighbours 6 to 9 O at 2.27–3.05 Å
Mg: neighbours 6 O at 1.90–2.55 Å
Sc: neighbours 6 O at 1.90–2.38 Å
Si: neighbours 4 O at 1.60–1.67 Å
S: neighbours 4 O at 1.45–1.49 Å
O: neighbours 0 to 1 Si at 1.60–1.67 Å, 0 to 1 Mg at 1.90–2.55 Å, 0 to 4 Na at 2.27–3.05 Å, 0 to 1 S at 1.45–1.49 Å, 0 to 1 Sc at 1.90–2.38 Å
Volume 1005.2 Å³ per formula unit, formation energy -20141 kJ/mol

### Na10Mg8SiS11O48
Space group P1 (No. 1), 234 atoms in the conventional cell
Cell: a = 8.712 Å, b = 15.133 Å, c = 21.525 Å, α = 90.25 °, β = 90.10 °, γ = 90.07 °
Na: neighbours 6 to 9 O at 2.29–3.04 Å
Mg: neighbours 6 O at 1.91–2.25 Å
Si: neighbours 4 O at 1.61–1.64 Å
S: neighbours 4 O at 1.45–1.49 Å
O: neighbours 0 to 1 S at 1.45–1.49 Å, 1 Mg at 1.91–2.25 Å, 0 to 3 Na at 2.29–3.04 Å, 0 to 1 Si at 1.61–1.64 Å
Volume 946.0 Å³ per formula unit, formation energy -16890 kJ/mol

### Na6Mg4SiS5O24
Space group P1 (No. 1), 120 atoms in the conventional cell
Cell: a = 8.780 Å, b = 8.785 Å, c = 21.470 Å, α = 90.18 °, β = 90.11 °, γ = 119.81 °
Na: neighbours 6 to 9 O at 2.24–3.03 Å
Mg: neighbours 6 O at 1.89–2.28 Å
Si: neighbours 4 O at 1.61–1.64 Å
S: neighbours 4 O at 1.45–1.49 Å
O: neighbours 0 to 1 Si at 1.61–1.64 Å, 1 Mg at 1.89–2.28 Å, 0 to 3 Na at 2.24–3.03 Å, 0 to 1 S at 1.45–1.49 Å
Volume 478.9 Å³ per formula unit, formation energy -8838 kJ/mol

* * *

## Crystal structures (±0.03 eV per atom)

### Na4Mg2SiS2O12
Space group Cc (No. 9), 252 atoms in the conventional cell
Cell: a = 15.491 Å, b = 8.931 Å, c = 21.398 Å, β = 90.24 °
Na: neighbours 6 to 9 O at 2.27–3.04 Å
Mg: neighbours 6 O at 1.90–2.33 Å
Si: neighbours 4 O at 1.61–1.64 Å
S: neighbours 4 O at 1.46–1.48 Å
O: neighbours 0 to 1 Si at 1.61–1.64 Å, 1 Mg at 1.90–2.33 Å, 1 to 3 Na at 2.27–3.04 Å, 0 to 1 S at 1.46–1.48 Å
Volume 246.7 Å³ per formula unit, formation energy -49.94 eV per formula unit

### Na6Mg3SnSi2S4O24
Space group P1 (No. 1), 120 atoms in the conventional cell
Cell: a = 8.817 Å, b = 8.819 Å, c = 21.672 Å, α = 89.70 °, β = 89.91 °, γ = 60.06 °
Na: neighbours 6 to 9 O at 2.24–3.04 Å
Mg: neighbours 6 O at 1.91–2.39 Å
Si: neighbours 4 O at 1.59–1.70 Å
Sn: neighbours 6 O at 1.91–2.20 Å
S: neighbours 4 O at 1.44–1.52 Å
O: neighbours 0 to 1 S at 1.44–1.52 Å, 0 to 1 Mg at 1.91–2.39 Å, 0 to 4 Na at 2.24–3.04 Å, 0 to 1 Si at 1.59–1.70 Å, 0 to 1 Sn at 1.91–2.20 Å
Volume 486.7 Å³ per formula unit, formation energy -91.42 eV per formula unit

### Na2MgSnSiS2O12
Space group Cc (No. 9), 228 atoms in the conventional cell
Cell: a = 15.141 Å, b = 8.699 Å, c = 22.131 Å, β = 90.99 °
Na ×4 at 0.3212 0.3017 0.2252; neighbours 7 O at 2.25–2.96 Å
Na ×4 at 0.4811 0.8208 0.5873; neighbours 8 O at 2.27–2.81 Å
Na ×4 at 0.0156 0.3195 0.9040; neighbours 7 O at 2.27–2.76 Å
Na ×4 at 0.4200 0.5683 0.4854; neighbours 5 O at 2.19–2.66 Å
Na ×4 at 0.1548 0.5188 0.8280; neighbours 6 O at 2.29–2.66 Å
Na ×4 at 0.3289 0.9684 0.1613; neighbours 6 O at 2.35–2.65 Å
Mg ×4 at 0.0107 0.0052 0.3544; neighbours 6 O at 1.92–2.44 Å
Mg ×4 at 0.1629 0.4889 0.6862; neighbours 6 O at 1.91–2.33 Å
Mg ×4 at 0.3358 0.0213 0.0214; neighbours 6 O at 1.95–2.23 Å
Si ×4 at 0.0037 0.7038 0.2549; neighbours 4 O at 1.58–1.68 Å
Si ×4 at 0.3103 0.6492 0.5893; neighbours 4 O at 1.57–1.68 Å
Si ×4 at 0.4828 0.1536 0.9262; neighbours 4 O at 1.57–1.67 Å
Sn ×4 at 0.4956 0.5008 0.6492; neighbours 6 O at 1.94–2.13 Å
Sn ×4 at 0.1699 0.4967 0.9823; neighbours 6 O at 1.91–2.16 Å
Sn ×4 at 0.3412 0.9974 0.3151; neighbours 6 O at 1.92–2.15 Å
S ×4 at 0.3604 0.6505 0.2506; neighbours 4 O at 1.43–1.50 Å
S ×4 at 0.1498 0.1374 0.2542; neighbours 4 O at 1.43–1.50 Å
S ×4 at 0.1695 0.2035 0.5877; neighbours 4 O at 1.44–1.50 Å
S ×4 at 0.0236 0.6551 0.5811; neighbours 4 O at 1.45–1.50 Å
S ×4 at 0.3243 0.7198 0.9149; neighbours 4 O at 1.44–1.50 Å
S ×4 at 0.1927 0.1537 0.9149; neighbours 4 O at 1.43–1.50 Å
O ×4 at 0.0048 0.8061 0.3142; neighbours 1 Si at 1.59 Å, 1 Mg at 1.95 Å, 1 Na at 2.27 Å
O ×4 at 0.4223 0.6134 0.2980; neighbours 1 S at 1.43 Å, 1 Mg at 2.04 Å
O ×4 at 0.1120 0.1086 0.3121; neighbours 1 S at 1.43 Å, 1 Mg at 2.02 Å
O ×4 at 0.4774 0.6899 0.6940; neighbours 1 Si at 1.68 Å, 1 Sn at 1.94 Å, 2 Na at 2.48–2.62 Å
O ×4 at 0.1006 0.9392 0.7044; neighbours 1 S at 1.48 Å, 1 Sn at 2.06 Å
O ×4 at 0.4043 0.3577 0.6903; neighbours 1 S at 1.50 Å, 1 Sn at 2.08 Å
O ×4 at 0.1864 0.2806 0.6446; neighbours 1 S at 1.45 Å, 1 Mg at 2.07 Å
O ×4 at 0.0597 0.5440 0.6242; neighbours 1 S at 1.46 Å, 1 Mg at 2.12 Å, 1 Na at 2.41 Å
O ×4 at 0.2530 0.5954 0.6437; neighbours 1 Si at 1.57 Å, 1 Mg at 1.91 Å, 1 Na at 2.25 Å
O ×4 at 0.1484 0.6836 0.0384; neighbours 1 S at 1.50 Å, 1 Sn at 2.08 Å, 1 Na at 2.77 Å
O ×4 at 0.2717 0.4133 0.0228; neighbours 1 Si at 1.67 Å, 1 Sn at 1.91 Å, 1 Na at 2.41 Å
O ×4 at 0.0707 0.3586 0.0224; neighbours 1 S at 1.50 Å, 1 Sn at 2.13 Å, 1 Na at 2.76 Å
O ×4 at 0.3215 0.8349 0.9613; neighbours 1 S at 1.44 Å, 1 Mg at 2.11 Å
O ×4 at 0.2431 0.1144 0.9679; neighbours 1 S at 1.43 Å, 1 Mg at 1.99 Å
O ×4 at 0.4389 0.1279 0.9903; neighbours 1 Si at 1.59 Å, 1 Mg at 1.95 Å, 2 Na at 2.27–2.66 Å
O ×4 at 0.3103 0.2107 0.3534; neighbours 1 S at 1.50 Å, 1 Sn at 2.10 Å, 1 Na at 2.96 Å
O ×4 at 0.4326 0.9543 0.3739; neighbours 1 Si at 1.66 Å, 1 Sn at 1.92 Å, 1 Na at 2.42 Å
O ×4 at 0.2395 0.8852 0.3581; neighbours 1 S at 1.49 Å, 1 Sn at 2.07 Å
O ×4 at 0.4072 0.3652 0.4173; neighbours 1 S at 1.46 Å, 2 Na at 2.32 Å, 1 Mg at 2.44 Å
O ×4 at 0.4900 0.6712 0.4096; neighbours 1 Si at 1.57 Å, 1 Mg at 1.92 Å, 1 Na at 2.19 Å
O ×4 at 0.1055 0.9145 0.4148; neighbours 1 S at 1.45 Å, 1 Mg at 2.10 Å, 1 Na at 2.46 Å
O ×4 at 0.0862 0.1124 0.5909; neighbours 1 S at 1.49 Å, 1 Sn at 2.13 Å, 1 Na at 2.41 Å
O ×4 at 0.0408 0.8146 0.6012; neighbours 1 S at 1.48 Å, 1 Sn at 2.06 Å
O ×4 at 0.4093 0.5613 0.5871; neighbours 1 Si at 1.68 Å, 1 Sn at 1.95 Å, 2 Na at 2.26–2.51 Å
O ×4 at 0.0881 0.4013 0.7466; neighbours 1 Si at 1.58 Å, 1 Mg at 1.92 Å, 1 Na at 2.29 Å
O ×4 at 0.1579 0.6984 0.7434; neighbours 1 S at 1.45 Å, 1 Mg at 2.22 Å, 2 Na at 2.44–2.51 Å
O ×4 at 0.2826 0.4470 0.7519; neighbours 1 S at 1.45 Å, 1 Mg at 2.33 Å, 2 Na at 2.34–2.66 Å
O ×4 at 0.2499 0.6097 0.9193; neighbours 1 S at 1.48 Å, 1 Sn at 2.11 Å, 1 Na at 2.58 Å
O ×4 at 0.1809 0.3253 0.9121; neighbours 1 S at 1.50 Å, 1 Sn at 2.16 Å, 2 Na at 2.51–2.54 Å
O ×4 at 0.0796 0.5618 0.9247; neighbours 1 Si at 1.67 Å, 1 Sn at 1.94 Å, 2 Na at 2.36–2.47 Å
O ×4 at 0.2427 0.8936 0.0721; neighbours 1 S at 1.44 Å, 1 Mg at 2.13 Å, 1 Na at 2.43 Å
O ×4 at 0.3303 0.1693 0.0904; neighbours 1 Si at 1.61 Å, 1 Mg at 2.00 Å, 2 Na at 2.29–2.35 Å
O ×4 at 0.4295 0.8707 0.0726; neighbours 1 S at 1.45 Å, 1 Mg at 2.23 Å, 2 Na at 2.65–2.81 Å
O ×4 at 0.4114 0.0960 0.2527; neighbours 1 Si at 1.68 Å, 1 Sn at 1.96 Å, 2 Na at 2.33–2.61 Å
O ×4 at 0.3324 0.8144 0.2542; neighbours 1 S at 1.49 Å, 1 Sn at 2.09 Å, 1 Na at 2.45 Å
O ×4 at 0.2406 0.0687 0.2514; neighbours 1 S at 1.50 Å, 1 Sn at 2.15 Å, 2 Na at 2.44–2.57 Å
Volume 242.9 Å³ per formula unit, formation energy -41.06 eV per formula unit